Relaxed crystal structure (computed, ±1.2 kcal/mol per atom)

### MoWC2
Space group Pmm2 (No. 25), 4 atoms in the conventional cell
Cell: a = 2.822 Å, b = 2.901 Å, c = 5.025 Å
Mo ×1 at 0.0000 0.5000 0.1661; neighbours 6 C at 2.19 Å, 4 Mo at 2.82–2.90 Å, 4 W at 2.90 Å
W ×1 at 0.0000 0.0000 0.6671; neighbours 6 C at 2.18 Å, 8 W at 2.82–4.05 Å, 4 Mo at 2.90 Å
C ×1 at 0.5000 0.0000 0.9987; neighbours 2 W at 2.18 Å, 4 Mo at 2.19 Å
C ×1 at 0.5000 0.5000 0.5013; neighbours 4 W at 2.19 Å, 2 Mo at 2.20 Å
Volume 41.1 Å³ per formula unit, formation energy -15 kcal/mol